Crystal structures (calculated, machine-learned potential, ±1.2 kcal/mol per atom)

### WO3
Space group P-1 (No. 2), 32 atoms in the conventional cell
Cell: a = 7.323 Å, b = 7.499 Å, c = 7.654 Å, α = 88.81 °, β = 89.04 °, γ = 88.93 °
W ×2 at 0.7551 0.5337 0.7187; neighbours 6 O at 1.75–2.15 Å
W ×2 at 0.7612 0.0300 0.7821; neighbours 6 O at 1.75–2.16 Å
W ×2 at 0.7451 0.5272 0.2148; neighbours 6 O at 1.76–2.15 Å
W ×2 at 0.7387 0.0237 0.2860; neighbours 6 O at 1.76–2.16 Å
O ×2 at 0.7894 0.9798 0.5065; neighbours 2 W at 1.76–2.16 Å
O ×2 at 0.7872 0.4806 0.9936; neighbours 2 W at 1.76–2.15 Å
O ×2 at 0.7131 0.5431 0.4938; neighbours 2 W at 1.75–2.15 Å
O ×2 at 0.7102 0.0426 0.0062; neighbours 2 W at 1.75–2.16 Å
O ×2 at 0.0018 0.9654 0.7911; neighbours 2 W at 1.82–1.98 Å
O ×2 at 0.5035 0.4641 0.7855; neighbours 2 W at 1.82–1.98 Å
O ×2 at 0.0038 0.5362 0.7120; neighbours 2 W at 1.82–1.98 Å
O ×2 at 0.5014 0.0344 0.7115; neighbours 2 W at 1.82–1.99 Å
O ×2 at 0.2853 0.7402 0.7160; neighbours 2 W at 1.78–2.08 Å
O ×2 at 0.2141 0.2398 0.7836; neighbours 2 W at 1.78–2.08 Å
O ×2 at 0.2137 0.7408 0.2765; neighbours 2 W at 1.78–2.07 Å
O ×2 at 0.2871 0.2403 0.2232; neighbours 2 W at 1.78–2.07 Å
Volume 52.5 Å³ per formula unit, formation energy -203 kcal/mol

---

### Na6Ga4Ta4Si7S5O48
Space group P1 (No. 1), 222 atoms in the conventional cell
Cell: a = 8.661 Å, b = 15.100 Å, c = 21.922 Å, α = 89.72 °, β = 89.54 °, γ = 89.87 °
Na: neighbours 5 to 8 O at 2.24–3.03 Å
Ta: neighbours 6 O at 1.83–2.23 Å
Ga: neighbours 4 to 6 O at 1.75–2.34 Å
Si: neighbours 4 O at 1.56–1.69 Å
S: neighbours 4 O at 1.43–1.51 Å
O: neighbours 0 to 1 S at 1.43–1.51 Å, 0 to 1 Ta at 1.83–2.23 Å, 0 to 1 Si at 1.56–1.69 Å, 0 to 2 Na at 2.24–3.03 Å, 0 to 1 Ga at 1.75–2.34 Å
Volume 955.6 Å³ per formula unit, formation energy -4202 kcal/mol

---

### Ba3W2N4
Space group C2/c (No. 15), 36 atoms in the conventional cell
Cell: a = 10.528 Å, b = 11.256 Å, c = 5.972 Å, β = 100.99 °
Ba ×8 at 0.6060 0.3536 0.0268; neighbours 5 N at 2.69–3.23 Å
Ba ×4 at 0.5000 0.0783 0.7500; neighbours 6 N at 2.72–3.31 Å
W ×8 at 0.2594 0.8786 0.5704; neighbours 4 N at 1.92–2.14 Å
N ×8 at 0.6757 0.2410 0.6636; neighbours 2 W at 1.92–2.14 Å, 4 Ba at 2.72–3.23 Å
N ×8 at 0.2618 0.9875 0.8222; neighbours 2 W at 1.94–2.12 Å, 4 Ba at 2.69–3.31 Å
Volume 173.7 Å³ per formula unit, formation energy -102 kcal/mol